Relaxed crystal structures (calculated, from a machine-learned potential, ±5 kJ/mol per atom)

YbEuGa2
Space group Fm-3m (No. 225), 16 atoms in the conventional cell
Cell: a = 7.333 Å
Yb ×4 at 0.5000 0.5000 0.0000
Eu ×4 at 0.5000 0.0000 0.0000
Ga ×8 at 0.7500 0.7500 0.7500
Volume 98.6 Å³ per formula unit, formation energy -183 kJ/mol
Same arrangement of atoms: SmTmTl2, NaLi2Bi, PmPuAu2, ErAu2In

---

NaNdFe4O12
Space group P4/mmm (No. 123), 18 atoms in the conventional cell
Cell: a = 5.227 Å, c = 7.438 Å
Na ×1 at 0.0000 0.0000 0.0000
Nd ×1 at 0.5000 0.5000 0.5000
Fe ×4 at 0.5000 0.0000 0.7566
O ×8 at 0.7435 0.7435 0.2599
O ×2 at 0.5000 0.0000 0.5000
O ×2 at 0.5000 0.0000 0.0000
Volume 203.2 Å³ per formula unit, formation energy -2293 kJ/mol
Same arrangement of atoms: SrCo4SmO12, NaNi4NdO12, KEuW4O12, SrCaNi4O12

---

Ho3GaC
Space group P2/m (No. 10), 5 atoms in the conventional cell
Cell: a = 3.465 Å, b = 4.806 Å, c = 6.548 Å, β = 97.04 °
Ho ×1 at 0.5000 0.0000 0.5000
Ho ×2 at 0.0626 0.5000 0.7597
Ga ×1 at 0.5000 0.0000 0.0000
C ×1 at 0.5000 0.5000 0.5000
Volume 108.2 Å³ per formula unit, formation energy -229 kJ/mol

---

BaSrSn2O6
Space group Fm-3m (No. 225), 40 atoms in the conventional cell
Cell: a = 8.134 Å
Ba ×4 at 0.5000 0.0000 0.0000
Sr ×4 at 0.5000 0.0000 0.5000
Sn ×8 at 0.2500 0.7500 0.7500
O ×24 at 0.2500 0.2500 0.5000
Volume 134.5 Å³ per formula unit, formation energy -2489 kJ/mol
Same arrangement of atoms: NaLaHf2O6, NaCeHf2O6, KPrSn2O6, NaInW2O6

---

LiLa2SbO6
Space group P2_1/c (No. 14), 20 atoms in the conventional cell
Cell: a = 5.590 Å, b = 5.721 Å, c = 9.664 Å, β = 125.05 °
Li ×2 at 0.0000 0.5000 0.0000
La ×4 at 0.2383 0.0487 0.2490
Sb ×2 at 0.5000 0.5000 0.5000
O ×4 at 0.6544 0.5253 0.7412
O ×4 at 0.7410 0.2177 0.5476
O ×4 at 0.8272 0.8041 0.0439
Volume 126.5 Å³ per formula unit, formation energy -2839 kJ/mol

---

MgSc2Se4
Space group Pnma (No. 62), 28 atoms in the conventional cell
Cell: a = 6.801 Å, b = 7.544 Å, c = 12.518 Å
Mg ×4 at 0.1204 0.2500 0.2726
Sc ×4 at 0.0984 0.7500 0.2692
Sc ×4 at 0.0148 0.2500 0.0069
Se ×8 at 0.1314 0.4895 0.8521
Se ×4 at 0.8308 0.2500 0.3962
Se ×4 at 0.3205 0.7500 0.0968
Volume 160.6 Å³ per formula unit, formation energy -1077 kJ/mol

---

NaLaW2O8
Space group I-4 (No. 82), 24 atoms in the conventional cell
Cell: a = 5.336 Å, c = 11.518 Å
Na ×2 at 0.0000 0.0000 0.5000
La ×2 at 0.5000 0.0000 0.7500
W ×2 at 0.0000 0.5000 0.7500
W ×2 at 0.5000 0.5000 0.5000
O ×8 at 0.1499 0.2611 0.6665
O ×8 at 0.2346 0.1465 0.9130
Volume 163.9 Å³ per formula unit, formation energy -3118 kJ/mol
Same arrangement of atoms: LiNdMo2O8, KSmMo2O8

---

CsH2PO2
Space group Pnma (No. 62), 24 atoms in the conventional cell
Cell: a = 8.233 Å, b = 6.651 Å, c = 7.712 Å
Cs ×4 at 0.1314 0.7500 0.3652
P ×4 at 0.8850 0.2500 0.1601
H ×4 at 0.0199 0.2500 0.0472
H ×4 at 0.7543 0.2500 0.0406
O ×8 at 0.8821 0.0559 0.2590
Volume 105.6 Å³ per formula unit, formation energy -869 kJ/mol